Crystal structure (computed, from a machine-learned potential, ±5 kJ/mol per atom)

### SnSb
Space group P4/mmm (No. 123), 2 atoms in the conventional cell
Cell: a = 3.034 Å, c = 6.078 Å
Sn ×1 at 0.0000 0.0000 0.0000; neighbours 4 Sn at 3.03 Å, 2 Sb at 3.04 Å
Sb ×1 at 0.0000 0.0000 0.5000; neighbours 4 Sb at 3.03 Å, 2 Sn at 3.04 Å
Volume 56.0 Å³ per formula unit, formation energy 7 kJ/mol
Same arrangement of atoms: InSb, CdTe, GaP